Relaxed crystal structures (computed, ±0.7 kcal/mol per atom)

### LiVF4
Space group Cmcm (No. 63), 24 atoms in the conventional cell
Cell: a = 6.828 Å, b = 7.739 Å, c = 6.037 Å
Li ×4 at 0.0000 0.1430 0.2500; neighbours 4 F at 1.77–2.00 Å
V ×4 at 0.0000 0.5204 0.2500; neighbours 6 F at 1.85–2.01 Å
F ×8 at 0.7708 0.0361 0.2500; neighbours 1 Li at 1.77 Å, 1 V at 1.85 Å
F ×8 at 0.0000 0.6651 0.5274; neighbours 2 V at 1.97–2.01 Å, 1 Li at 2.00 Å
Volume 79.7 Å³ per formula unit, formation energy −428 kcal/mol

### LiWF6
Space group P2_1/c (No. 14), 32 atoms in the conventional cell
Cell: a = 8.763 Å, b = 5.121 Å, c = 10.059 Å, β = 91.74 °
Li ×4 at 0.1088 0.6218 0.4266; neighbours 4 F at 1.80–1.91 Å
W ×4 at 0.7315 0.8589 0.3608; neighbours 6 F at 1.82–2.00 Å
F ×4 at 0.7737 0.1416 0.4774; neighbours 1 Li at 1.84 Å, 1 W at 1.89 Å
F ×4 at 0.9012 0.6826 0.4643; neighbours 2 Li at 1.90 Å, 1 W at 2.00 Å
F ×4 at 0.5999 0.7205 0.4841; neighbours 1 W at 1.86 Å
F ×4 at 0.5794 0.0469 0.2727; neighbours 1 W at 1.85 Å
F ×4 at 0.8782 0.0250 0.2449; neighbours 1 Li at 1.80 Å, 1 W at 1.96 Å
F ×4 at 0.7406 0.5764 0.2523; neighbours 1 W at 1.82 Å
Volume 112.8 Å³ per formula unit, formation energy −504 kcal/mol

### LiYF4
Space group P4/nbm (No. 125), 12 atoms in the conventional cell, origin choice 2
Cell: a = 5.272 Å, c = 4.992 Å
Li ×2 at 0.2500 0.7500 0.0000; neighbours 4 F at 1.90 Å
Y ×2 at 0.2500 0.2500 0.5000; neighbours 8 F at 2.26 Å
F ×8 at 0.5655 0.4345 0.7383; neighbours 1 Li at 1.90 Å, 2 Y at 2.26 Å
Volume 69.4 Å³ per formula unit, formation energy −562 kcal/mol